Crystal structures of Mg6MnBi (calculated, ±1.2 kcal/mol)

A) Amm2, 178.6 Å³ per formula unit, energy above the lowest 0.0 kcal/mol
   Mg: 2 Mn at 3.02–3.30 Å, 8 Mg at 3.06–3.29 Å, 2 Bi at 3.20 Å
   Mg: 10 Mg at 3.15 Å, 2 Mn at 3.17 Å
   Mg: 2 Bi at 3.11–3.21 Å, 2 Mn at 3.12 Å, 8 Mg at 3.13–3.21 Å
   Mg: 10 Mg at 3.14–3.18 Å, 2 Bi at 3.17 Å
   Mn: 10 Mg at 3.02–3.30 Å, 2 Bi at 3.20 Å
   Bi: 10 Mg at 3.11–3.21 Å, 2 Mn at 3.20 Å

B) Amm2, 179.0 Å³ per formula unit, energy above the lowest 0.3 kcal/mol
   Mg: 2 Mn at 3.14–3.18 Å, 8 Mg at 3.15–3.21 Å, 2 Bi at 3.15 Å
   Mg: 8 Mg at 3.02–3.34 Å, 2 Mn at 3.13 Å, 2 Bi at 3.21 Å
   Mg: 10 Mg at 3.10–3.21 Å, 2 Mn at 3.14 Å
   Mg: 10 Mg at 3.06–3.26 Å, 2 Bi at 3.19 Å
   Mn: 10 Mg at 3.13–3.18 Å, 2 Bi at 3.18 Å
   Bi: 10 Mg at 3.15–3.21 Å, 2 Mn at 3.18 Å

Crystal structures of Mg6MnCo (±5 kJ/mol)

A) Amm2, 154.1 Å³ per formula unit, relative energy 0.0 kJ/mol; a = 4.798 Å, b = 6.053 Å, c = 10.609 Å
   Mg (0.000, 0.263, 0.087): 2 Mn at 2.86–3.25 Å, 8 Mg at 2.87–3.18 Å, 2 Co at 2.97 Å
   Mg (0.000, 0.000, 0.333): 10 Mg at 2.98–3.06 Å, 2 Mn at 3.03 Å
   Mg (0.500, 0.741, 0.412): 2 Co at 2.84–3.27 Å, 8 Mg at 2.92–3.13 Å, 2 Mn at 2.97 Å
   Mg (0.500, 0.000, 0.166): 10 Mg at 2.98–3.07 Å, 2 Co at 3.03 Å
   Mn (0.000, 0.500, 0.320): 2 Co at 2.80 Å, 10 Mg at 2.86–3.25 Å
   Co (0.500, 0.500, 0.183): 2 Mn at 2.80 Å, 10 Mg at 2.84–3.27 Å

B) Amm2, 153.3 Å³ per formula unit, relative energy 5.5 kJ/mol; a = 4.823 Å, b = 6.002 Å, c = 10.588 Å
   Mg (0.500, 0.250, 0.419): 8 Mg at 3.00–3.02 Å, 2 Co at 3.04 Å, 2 Mn at 3.04 Å
   Mg (0.000, 0.744, 0.087): 8 Mg at 2.88–3.20 Å, 2 Co at 2.95 Å, 2 Mn at 2.99 Å
   Mg (0.000, 0.000, 0.327): 2 Mn at 2.93 Å, 10 Mg at 2.97–3.12 Å
   Mg (0.000, 0.500, 0.322): 10 Mg at 2.88–3.20 Å, 2 Co at 2.90 Å
   Mn (0.500, 0.000, 0.169): 10 Mg at 2.93–3.04 Å, 2 Co at 3.00 Å
   Co (0.500, 0.500, 0.170): 10 Mg at 2.90–3.05 Å, 2 Mn at 3.00 Å

Crystal structures of Mg6MnCrO8 (±2 kcal/mol)

1) P4/mmm, 153.0 Å³ per formula unit, energy above the lowest 0.0 kcal/mol; a = 4.263 Å, c = 8.416 Å
   Mg: 6 O at 2.04–2.13 Å
   Mn: 6 O at 2.13–2.17 Å
   Cr: 6 O at 2.11–2.13 Å
   O: 2 to 6 Mg at 2.04–2.13 Å, 0 to 2 Mn at 2.13–2.17 Å, 0 to 2 Cr at 2.11–2.13 Å

2) P4/mmm, 153.4 Å³ per formula unit, energy above the lowest 1.5 kcal/mol; a = 4.269 Å, c = 8.417 Å
   Mg: 6 O at 2.09–2.13 Å
   Mn: 6 O at 2.13–2.15 Å
   Cr: 6 O at 2.05–2.13 Å
   O: 0 to 2 Cr at 2.05–2.13 Å, 4 to 6 Mg at 2.09–2.13 Å, 0 to 2 Mn at 2.13–2.15 Å